# Relaxed crystal structures (calculated, ±5 kJ/mol per atom)

### LiCu2PO4
Space group P1 (No. 1), 32 atoms in the conventional cell
Cell: a = 5.416 Å, b = 6.191 Å, c = 10.118 Å, α = 89.34 °, β = 87.79 °, γ = 88.88 °
Li ×1 at 0.1534 0.0009 0.2443; neighbours 4 O at 1.93–2.01 Å
Li ×1 at 0.1618 0.9959 0.7512; neighbours 4 O at 1.96–2.10 Å
Li ×1 at 0.3189 0.2535 0.9973; neighbours 4 O at 1.93–2.00 Å
Li ×1 at 0.6771 0.2454 0.7596; neighbours 4 O at 1.95–1.98 Å
Cu ×1 at 0.3816 0.2615 0.4837; neighbours 4 O at 2.05–2.30 Å
Cu ×1 at 0.6556 0.2561 0.2617; neighbours 4 O at 2.01–2.23 Å
Cu ×1 at 0.7755 0.5164 0.0129; neighbours 4 O at 1.97–2.29 Å
Cu ×1 at 0.7952 0.4942 0.5042; neighbours 4 O at 2.00–2.31 Å
Cu ×1 at 0.6358 0.7924 0.2779; neighbours 4 O at 1.97–2.24 Å
Cu ×1 at 0.6562 0.7224 0.7753; neighbours 4 O at 2.02–2.21 Å
Cu ×1 at 0.3720 0.7291 0.4932; neighbours 4 O at 2.07–2.21 Å
Cu ×1 at 0.3606 0.7429 0.9897; neighbours 4 O at 2.05–2.30 Å
P ×1 at 0.8319 0.0141 0.9995; neighbours 4 O at 1.53–1.55 Å
P ×1 at 0.8575 0.9971 0.5112; neighbours 4 O at 1.53–1.55 Å
P ×1 at 0.1734 0.4858 0.7481; neighbours 4 O at 1.54–1.56 Å
P ×1 at 0.1599 0.5002 0.2398; neighbours 4 O at 1.53–1.55 Å
O ×1 at 0.8603 0.0037 0.3583; neighbours 1 P at 1.55 Å, 1 Li at 1.93 Å, 2 Cu at 2.00–2.15 Å
O ×1 at 0.1209 0.9947 0.5596; neighbours 1 P at 1.53 Å, 1 Li at 1.96 Å, 2 Cu at 2.21–2.30 Å
O ×1 at 0.8378 0.9994 0.8480; neighbours 1 P at 1.54 Å, 2 Li at 1.96 Å, 1 Cu at 2.15 Å
O ×1 at 0.0935 0.0211 0.0516; neighbours 1 P at 1.53 Å, 2 Li at 1.96–1.99 Å, 1 Cu at 2.30 Å
O ×1 at 0.7121 0.1950 0.5684; neighbours 1 P at 1.55 Å, 1 Li at 1.96 Å, 2 Cu at 2.01–2.05 Å
O ×1 at 0.6736 0.2135 0.0430; neighbours 1 P at 1.55 Å, 2 Cu at 1.98–2.23 Å, 1 Li at 2.00 Å
O ×1 at 0.3199 0.2899 0.8014; neighbours 1 P at 1.54 Å, 3 Li at 1.98–2.10 Å
O ×1 at 0.2868 0.2893 0.2895; neighbours 1 P at 1.55 Å, 1 Li at 2.00 Å, 2 Cu at 2.01–2.05 Å
O ×1 at 0.1686 0.4985 0.0885; neighbours 1 P at 1.53 Å, 1 Li at 1.93 Å, 2 Cu at 2.08–2.29 Å
O ×1 at 0.8923 0.5054 0.2953; neighbours 1 P at 1.53 Å, 3 Cu at 2.07–2.24 Å
O ×1 at 0.1795 0.4881 0.5960; neighbours 1 P at 1.54 Å, 3 Cu at 2.08–2.31 Å
O ×1 at 0.9038 0.4739 0.8002; neighbours 1 P at 1.54 Å, 1 Li at 1.95 Å, 2 Cu at 2.04–2.25 Å
O ×1 at 0.2872 0.7042 0.2886; neighbours 1 P at 1.55 Å, 2 Cu at 1.97–2.15 Å, 1 Li at 2.01 Å
O ×1 at 0.2847 0.7013 0.7938; neighbours 1 P at 1.56 Å, 1 Li at 1.98 Å, 2 Cu at 2.02–2.06 Å
O ×1 at 0.7167 0.7966 0.5629; neighbours 1 P at 1.54 Å, 3 Cu at 2.00–2.21 Å
O ×1 at 0.6960 0.8173 0.0628; neighbours 1 P at 1.55 Å, 3 Cu at 1.97–2.19 Å
Volume 84.7 Å³ per formula unit, formation energy -1415 kJ/mol

### ZnCu2SiSe4
Space group Pmn2_1 (No. 31), 16 atoms in the conventional cell
Cell: a = 7.702 Å, b = 6.770 Å, c = 6.433 Å
Zn ×2 at 0.0000 0.3498 0.6536; neighbours 4 Se at 2.43–2.48 Å
Cu ×4 at 0.7529 0.1741 0.1659; neighbours 4 Se at 2.40–2.43 Å
Si ×2 at 0.0000 0.6695 0.1545; neighbours 4 Se at 2.27–2.29 Å
Se ×2 at 0.0000 0.3535 0.0364; neighbours 1 Si at 2.27 Å, 2 Cu at 2.41 Å, 1 Zn at 2.46 Å
Se ×2 at 0.0000 0.6810 0.5092; neighbours 1 Si at 2.28 Å, 2 Cu at 2.40 Å, 1 Zn at 2.43 Å
Se ×4 at 0.7393 0.1638 0.5378; neighbours 1 Si at 2.29 Å, 2 Cu at 2.40–2.43 Å, 1 Zn at 2.48 Å
Volume 167.7 Å³ per formula unit, formation energy -440 kJ/mol

### ZrNF
Space group P2_1/c (No. 14), 12 atoms in the conventional cell
Cell: a = 5.347 Å, b = 5.295 Å, c = 5.371 Å, β = 100.07 °
Zr ×4 at 0.6801 0.4772 0.2852; neighbours 4 N at 2.10–2.16 Å, 3 F at 2.21–2.38 Å
N ×4 at 0.4607 0.2473 0.4904; neighbours 4 Zr at 2.10–2.16 Å
F ×4 at 0.9505 0.1737 0.1559; neighbours 3 Zr at 2.21–2.38 Å
Volume 37.4 Å³ per formula unit, formation energy -782 kJ/mol

### Y5Re2O12
Space group C2 (No. 5), 38 atoms in the conventional cell
Cell: a = 12.344 Å, b = 5.611 Å, c = 7.457 Å, β = 107.85 °
Y ×4 at 0.8139 0.5002 0.6737; neighbours 7 O at 2.25–2.46 Å
Y ×4 at 0.8041 0.5020 0.1412; neighbours 7 O at 2.26–2.42 Å
Y ×2 at 0.0000 0.0016 0.0000; neighbours 6 O at 2.20–2.30 Å
Re ×2 at 0.0000 0.7832 0.5000; neighbours 6 O at 1.96–2.07 Å, 1 Re at 2.42 Å
Re ×2 at 0.5000 0.7137 0.5000; neighbours 6 O at 1.93–2.07 Å, 1 Re at 2.42 Å
O ×4 at 0.9994 0.0009 0.7052; neighbours 2 Re at 1.94–1.96 Å, 1 Y at 2.20 Å
O ×4 at 0.9989 0.4981 0.3230; neighbours 2 Re at 2.07 Å, 2 Y at 2.30–2.37 Å
O ×4 at 0.8460 0.7496 0.9253; neighbours 4 Y at 2.26–2.30 Å
O ×4 at 0.8465 0.2529 0.9268; neighbours 4 Y at 2.26–2.30 Å
O ×4 at 0.8365 0.2513 0.4164; neighbours 1 Re at 1.93 Å, 3 Y at 2.26–2.46 Å
O ×4 at 0.8344 0.7457 0.4164; neighbours 1 Re at 1.96 Å, 3 Y at 2.25–2.44 Å
Volume 245.8 Å³ per formula unit, formation energy -5914 kJ/mol

### Er5Ir2
Space group C2/c (No. 15), 28 atoms in the conventional cell
Cell: a = 15.423 Å, b = 6.338 Å, c = 7.164 Å, β = 97.07 °
Er ×8 at 0.0910 0.8802 0.4212; neighbours 4 Ir at 2.74–3.92 Å, 12 Er at 3.38–4.12 Å
Er ×8 at 0.2206 0.4284 0.3172; neighbours 3 Ir at 2.82–2.97 Å, 11 Er at 3.38–4.12 Å
Er ×4 at 0.0000 0.4234 0.2500; neighbours 4 Ir at 2.85–2.88 Å, 10 Er at 3.38–3.86 Å
Ir ×8 at 0.1098 0.7130 0.0762; neighbours 9 Er at 2.74–3.92 Å
Volume 173.8 Å³ per formula unit, formation energy -442 kJ/mol

### AlH14C4NOF4
Space group P-1 (No. 2), 50 atoms in the conventional cell
Cell: a = 6.695 Å, b = 8.503 Å, c = 9.070 Å, α = 73.89 °, β = 79.33 °, γ = 69.79 °
Al ×2 at 0.5914 0.5746 0.3468; neighbours 4 F at 1.70–1.96 Å, 1 O at 1.73 Å
H ×2 at 0.4491 0.8281 0.9851; neighbours 1 C at 1.09 Å
H ×2 at 0.2598 0.0368 0.3796; neighbours 1 C at 1.09 Å
H ×2 at 0.6516 0.5531 0.8140; neighbours 1 C at 1.09 Å
H ×2 at 0.6078 0.1720 0.2008; neighbours 1 C at 1.09 Å
H ×2 at 0.9223 0.5207 0.8373; neighbours 1 C at 1.09 Å
H ×2 at 0.8920 0.7822 0.3068; neighbours 1 F at 0.96 Å
H ×2 at 0.1888 0.2173 0.9718; neighbours 1 C at 1.09 Å
H ×2 at 0.9816 0.2426 0.1278; neighbours 1 C at 1.09 Å
H ×2 at 0.0568 0.2404 0.3715; neighbours 1 C at 1.09 Å
H ×2 at 0.3211 0.2167 0.4044; neighbours 1 C at 1.09 Å
H ×2 at 0.4642 0.0031 0.8229; neighbours 1 C at 1.09 Å
H ×2 at 0.2799 0.4499 0.0039; neighbours 1 C at 1.09 Å
H ×2 at 0.8184 0.9614 0.8690; neighbours 1 C at 1.09 Å
H ×2 at 0.7439 0.2286 0.7127; neighbours 1 O at 0.96 Å
C ×2 at 0.7742 0.8242 0.6534; neighbours 3 H at 1.09 Å, 1 N at 1.49 Å
C ×2 at 0.8519 0.8227 0.9050; neighbours 3 H at 1.09 Å, 1 N at 1.49 Å
C ×2 at 0.7560 0.5847 0.8716; neighbours 3 H at 1.09 Å, 1 N at 1.49 Å
C ×2 at 0.5134 0.1344 0.1393; neighbours 3 H at 1.09 Å, 1 N at 1.49 Å
N ×2 at 0.2831 0.2258 0.1772; neighbours 4 C at 1.49 Å
O ×2 at 0.5949 0.2393 0.7398; neighbours 1 H at 0.96 Å, 1 Al at 1.73 Å
F ×2 at 0.8109 0.6526 0.2870; neighbours 1 Al at 1.75 Å
F ×2 at 0.6947 0.4070 0.2597; neighbours 1 Al at 1.70 Å
F ×2 at 0.0504 0.1311 0.6867; neighbours 1 H at 0.96 Å
F ×2 at 0.3677 0.4728 0.4567; neighbours 2 Al at 1.77–1.96 Å
Volume 231.6 Å³ per formula unit, formation energy -2356 kJ/mol